# Crystal structures of MgLa4 (calculated, from a machine-learned potential, ±3 kJ/mol)

a) C2/m, 175.9 Å³ per formula unit, relative energy 7.1 kJ/mol; a = 13.301 Å, b = 3.961 Å, c = 9.402 Å, β = 134.7 °
   La (0.085, 0.000, 0.862): 2 Mg at 3.37 Å, 11 La at 3.73–4.48 Å
   La (0.224, 0.500, 0.309): 2 Mg at 3.37 Å, 11 La at 3.72–4.53 Å
   Mg (0.500, 0.000, 0.500): 8 La at 3.37 Å
b) I4/mmm, 173.7 Å³ per formula unit, relative energy 0.0 kJ/mol; a = 3.814 Å, c = 23.886 Å
   La (0.000, 0.000, 0.412): 4 Mg at 3.42 Å, 10 La at 3.73–5.17 Å
   La (0.500, 0.500, 0.304): 13 La at 3.73–5.17 Å
   Mg (0.500, 0.500, 0.500): 8 La at 3.42 Å

---

# Relaxed crystal structure (±0.05 eV/atom)

MgLa4
Space group I4/mmm (No. 139), 10 atoms in the conventional cell
Cell: a = 3.814 Å, c = 23.886 Å
La ×4 at 0.0000 0.0000 0.4122; neighbours 4 Mg at 3.42 Å, 10 La at 3.73–5.17 Å
La ×4 at 0.5000 0.5000 0.3043; neighbours 13 La at 3.73–5.17 Å
Mg ×2 at 0.5000 0.5000 0.5000; neighbours 8 La at 3.42 Å
Volume 173.7 Å³ per formula unit, formation energy -0.051 eV/atom

---

# Relaxed crystal structures (±0.7 kcal/mol per atom)

### MgLa2O4
Space group Cmce (No. 64), 28 atoms in the conventional cell
Cell: a = 5.461 Å, b = 12.483 Å, c = 5.547 Å
La ×8 at 0.0000 0.8630 0.9902; neighbours 9 O at 2.34–3.14 Å
Mg ×4 at 0.5000 0.0000 0.0000; neighbours 6 O at 1.95–2.23 Å
O ×8 at 0.2500 0.5121 0.7500; neighbours 2 Mg at 1.95 Å, 4 La at 2.52–2.66 Å
O ×8 at 0.0000 0.8229 0.5491; neighbours 1 Mg at 2.23 Å, 5 La at 2.34–3.14 Å
Volume 94.5 Å³ per formula unit, formation energy -568 kcal/mol

### RbMg14LaO16
Space group Pm (No. 6), 32 atoms in the conventional cell
Cell: a = 8.297 Å, b = 4.084 Å, c = 10.947 Å, β = 95.21 °
Rb ×1 at 0.5672 0.5000 0.0613; neighbours 9 O at 2.64–3.56 Å
La ×1 at 0.0282 0.5000 0.0539; neighbours 5 O at 2.23–2.75 Å
Mg ×1 at 0.9911 0.5000 0.5062; neighbours 6 O at 2.01–2.28 Å
Mg ×1 at 0.4931 0.5000 0.5191; neighbours 6 O at 1.97–2.25 Å
Mg ×1 at 0.7701 0.0000 0.9117; neighbours 5 O at 1.91–2.17 Å
Mg ×1 at 0.3144 0.0000 0.8993; neighbours 4 O at 1.86–2.15 Å
Mg ×1 at 0.7406 0.0000 0.5129; neighbours 6 O at 2.04–2.19 Å
Mg ×1 at 0.2416 0.0000 0.5128; neighbours 6 O at 2.04–2.30 Å
Mg ×1 at 0.0108 0.0000 0.6901; neighbours 5 O at 2.02–2.06 Å
Mg ×1 at 0.5208 0.0000 0.7202; neighbours 6 O at 2.05–2.28 Å
Mg ×1 at 0.9581 0.0000 0.2906; neighbours 6 O at 2.05–2.30 Å
Mg ×1 at 0.4690 0.0000 0.3241; neighbours 5 O at 2.04–2.07 Å
Mg ×1 at 0.7708 0.5000 0.7206; neighbours 6 O at 2.04–2.30 Å
Mg ×1 at 0.2619 0.5000 0.7173; neighbours 6 O at 2.04–2.34 Å
Mg ×1 at 0.7182 0.5000 0.3265; neighbours 5 O at 2.00–2.13 Å
Mg ×1 at 0.2250 0.5000 0.3262; neighbours 5 O at 1.99–2.12 Å
O ×1 at 0.0154 0.5000 0.6910; neighbours 5 Mg at 2.01–2.08 Å
O ×1 at 0.5111 0.5000 0.6999; neighbours 5 Mg at 1.97–2.15 Å
O ×1 at 0.9691 0.5000 0.2973; neighbours 5 Mg at 2.05–2.28 Å, 1 La at 2.75 Å
O ×1 at 0.4682 0.5000 0.3131; neighbours 5 Mg at 2.04–2.25 Å, 1 Rb at 2.95 Å
O ×1 at 0.7721 0.0000 0.7139; neighbours 6 Mg at 2.02–2.19 Å
O ×1 at 0.2581 0.0000 0.7177; neighbours 6 Mg at 2.00–2.23 Å
O ×1 at 0.7128 0.0000 0.3141; neighbours 5 Mg at 2.04–2.17 Å, 2 Rb at 3.56 Å
O ×1 at 0.2192 0.0000 0.3019; neighbours 5 Mg at 2.06–2.30 Å
O ×1 at 0.9157 0.0000 0.0834; neighbours 2 Mg at 2.14–2.26 Å, 2 La at 2.28 Å, 2 Rb at 3.53 Å
O ×1 at 0.5398 0.0000 0.9086; neighbours 3 Mg at 1.86–2.05 Å, 2 Rb at 2.64 Å
O ×1 at 0.9916 0.0000 0.5013; neighbours 6 Mg at 2.04–2.30 Å
O ×1 at 0.4891 0.0000 0.5111; neighbours 6 Mg at 2.04–2.28 Å
O ×1 at 0.8253 0.5000 0.9062; neighbours 3 Mg at 2.04–2.09 Å, 1 La at 2.23 Å, 1 Rb at 2.85 Å
O ×1 at 0.2484 0.5000 0.9301; neighbours 3 Mg at 2.15–2.34 Å, 1 La at 2.37 Å, 1 Rb at 2.89 Å
O ×1 at 0.7424 0.5000 0.5096; neighbours 6 Mg at 2.00–2.30 Å
O ×1 at 0.2407 0.5000 0.5084; neighbours 6 Mg at 1.99–2.28 Å
Volume 369.4 Å³ per formula unit, formation energy -2142 kcal/mol

### RbMg6LaO8
Space group P1 (No. 1), 16 atoms in the conventional cell
Cell: a = 4.036 Å, b = 4.090 Å, c = 13.668 Å, α = 92.04 °, β = 93.10 °, γ = 90.06 °
Rb ×1 at 0.3755 0.4395 0.8695; neighbours 4 O at 2.69–3.42 Å
La ×1 at 0.9509 0.9658 0.0876; neighbours 5 O at 2.25–3.29 Å
Mg ×1 at 0.0219 0.0134 0.4847; neighbours 6 O at 2.02–2.42 Å
Mg ×1 at 0.5216 0.5130 0.4857; neighbours 6 O at 2.02–2.41 Å
Mg ×1 at 0.0489 0.5336 0.6452; neighbours 5 O at 1.99–2.06 Å
Mg ×1 at 0.9886 0.4915 0.3032; neighbours 5 O at 1.99–2.07 Å
Mg ×1 at 0.5526 0.0306 0.6460; neighbours 5 O at 2.03–2.07 Å
Mg ×1 at 0.4951 0.9956 0.3386; neighbours 5 O at 2.02–2.12 Å
O ×1 at 0.0554 0.0355 0.6624; neighbours 5 Mg at 2.03–2.42 Å, 1 Rb at 3.42 Å
O ×1 at 0.9934 0.9947 0.3289; neighbours 5 Mg at 2.02–2.13 Å, 1 La at 3.29 Å
O ×1 at 0.5534 0.5332 0.6623; neighbours 5 Mg at 2.03–2.41 Å, 1 Rb at 3.00 Å
O ×1 at 0.4948 0.4954 0.3373; neighbours 5 Mg at 2.02–2.07 Å
O ×1 at 0.9634 0.4742 0.1574; neighbours 1 Mg at 1.99 Å, 2 La at 2.25 Å
O ×1 at 0.0243 0.5152 0.4995; neighbours 5 Mg at 1.99–2.05 Å
O ×1 at 0.4365 0.9547 0.9974; neighbours 2 La at 2.36 Å, 2 Rb at 2.69 Å
O ×1 at 0.5237 0.0141 0.4943; neighbours 6 Mg at 2.02–2.12 Å
Volume 225.1 Å³ per formula unit, formation energy -1060 kcal/mol

### SrMgLaRuO6
Space group Pc (No. 7), 20 atoms in the conventional cell
Cell: a = 5.554 Å, b = 5.549 Å, c = 9.590 Å, β = 125.28 °
Sr ×2 at 0.7538 0.7265 0.2502; neighbours 12 O at 2.49–3.17 Å
La ×2 at 0.2441 0.7809 0.7508; neighbours 12 O at 2.43–3.27 Å
Mg ×2 at 0.5001 0.2532 0.0006; neighbours 6 O at 2.04–2.05 Å
Ru ×2 at 0.0002 0.2511 0.5002; neighbours 6 O at 1.93–1.95 Å
O ×2 at 0.2390 0.4609 0.4637; neighbours 1 Ru at 1.94 Å, 1 Mg at 2.04 Å, 2 La at 2.46–3.26 Å, 2 Sr at 2.69–2.78 Å
O ×2 at 0.7645 0.0307 0.5318; neighbours 1 Ru at 1.94 Å, 1 Mg at 2.05 Å, 2 Sr at 2.52–3.16 Å, 2 La at 2.64–2.78 Å
O ×2 at 0.8271 0.5275 0.5360; neighbours 1 Ru at 1.94 Å, 1 Mg at 2.05 Å, 2 La at 2.46–3.27 Å, 2 Sr at 2.71–2.76 Å
O ×2 at 0.1855 0.9816 0.4669; neighbours 1 Ru at 1.94 Å, 1 Mg at 2.05 Å, 2 Sr at 2.51–3.17 Å, 2 La at 2.63–2.78 Å
O ×2 at 0.6849 0.2580 0.2565; neighbours 1 Ru at 1.95 Å, 1 Mg at 2.04 Å, 2 La at 2.43–3.15 Å, 2 Sr at 2.63–2.98 Å
O ×2 at 0.3008 0.2370 0.7433; neighbours 1 Ru at 1.93 Å, 1 Mg at 2.04 Å, 2 Sr at 2.49–3.08 Å, 2 La at 2.56–3.04 Å
Volume 120.6 Å³ per formula unit, formation energy -616 kcal/mol

### Sr2MgLa2Ru3O12
Space group P1 (No. 1), 20 atoms in the conventional cell
Cell: a = 5.557 Å, b = 5.561 Å, c = 7.830 Å, α = 89.56 °, β = 89.88 °, γ = 89.97 °
Sr ×1 at 0.5019 0.4714 0.2441; neighbours 12 O at 2.47–3.31 Å
Sr ×1 at 0.0074 0.0311 0.7559; neighbours 12 O at 2.45–3.35 Å
La ×1 at 0.9881 0.9619 0.2430; neighbours 11 O at 2.42–3.26 Å
La ×1 at 0.4961 0.5338 0.7564; neighbours 12 O at 2.41–3.38 Å
Mg ×1 at 0.0002 0.4967 0.9998; neighbours 6 O at 2.03–2.05 Å
Ru ×1 at 0.4991 0.0018 0.4999; neighbours 6 O at 2.00–2.03 Å
Ru ×1 at 0.9997 0.4994 0.5001; neighbours 6 O at 1.93–2.02 Å
Ru ×1 at 0.5004 0.0014 0.9996; neighbours 6 O at 1.95–1.99 Å
O ×1 at 0.0586 0.5143 0.2573; neighbours 1 Ru at 1.93 Å, 1 Mg at 2.05 Å, 2 Sr at 2.48–3.10 Å, 2 La at 2.52–3.10 Å
O ×1 at 0.4212 0.0085 0.2472; neighbours 2 Ru at 1.99–2.03 Å, 2 La at 2.42–3.16 Å, 2 Sr at 2.61–3.02 Å
O ×1 at 0.9275 0.4911 0.7434; neighbours 1 Ru at 1.95 Å, 1 Mg at 2.05 Å, 2 La at 2.41–3.17 Å, 2 Sr at 2.60–3.04 Å
O ×1 at 0.5682 0.9864 0.7523; neighbours 2 Ru at 1.97–2.01 Å, 2 Sr at 2.45–3.13 Å, 2 La at 2.55–3.07 Å
O ×1 at 0.2893 0.2783 0.9631; neighbours 1 Ru at 1.96 Å, 1 Mg at 2.03 Å, 2 La at 2.43–3.26 Å, 2 Sr at 2.65–2.73 Å
O ×1 at 0.2149 0.7860 0.5383; neighbours 2 Ru at 2.00 Å, 2 Sr at 2.47–3.31 Å, 2 La at 2.70–2.80 Å
O ×1 at 0.7114 0.7143 0.4612; neighbours 2 Ru at 2.01 Å, 2 Sr at 2.47–3.35 Å, 2 La at 2.67–2.78 Å
O ×1 at 0.7768 0.2126 0.0364; neighbours 1 Ru at 1.96 Å, 1 Mg at 2.03 Å, 2 La at 2.43–3.22 Å, 2 Sr at 2.66–2.74 Å
O ×1 at 0.7211 0.7303 0.0331; neighbours 1 Ru at 1.96 Å, 1 Mg at 2.04 Å, 2 Sr at 2.50–3.16 Å, 2 La at 2.57–2.74 Å
O ×1 at 0.7917 0.2071 0.4601; neighbours 2 Ru at 2.01 Å, 2 La at 2.44–3.38 Å, 2 Sr at 2.75–2.78 Å
O ×1 at 0.2942 0.2942 0.5404; neighbours 2 Ru at 2.01 Å, 1 La at 2.44 Å, 2 Sr at 2.74–2.76 Å
O ×1 at 0.2322 0.7794 0.9683; neighbours 1 Ru at 1.95 Å, 1 Mg at 2.05 Å, 2 Sr at 2.50–3.13 Å, 2 La at 2.61–2.74 Å
Volume 241.9 Å³ per formula unit, formation energy -1118 kcal/mol

### Sr18MgLa2Ru9O40
Space group P4/mmm (No. 123), 70 atoms in the conventional cell
Cell: a = 3.852 Å, c = 63.309 Å
Sr ×2 at 0.5000 0.5000 0.5709; neighbours 9 O at 2.33–2.74 Å
Sr ×2 at 0.5000 0.5000 0.3710; neighbours 9 O at 2.42–2.73 Å
Sr ×2 at 0.0000 0.0000 0.2709; neighbours 9 O at 2.42–2.73 Å
Sr ×2 at 0.0000 0.0000 0.3297; neighbours 9 O at 2.43–2.73 Å
Sr ×2 at 0.5000 0.5000 0.1708; neighbours 9 O at 2.42–2.73 Å
Sr ×2 at 0.5000 0.5000 0.2295; neighbours 9 O at 2.42–2.73 Å
Sr ×2 at 0.0000 0.0000 0.0707; neighbours 9 O at 2.42–2.73 Å
Sr ×2 at 0.0000 0.0000 0.1294; neighbours 9 O at 2.42–2.73 Å
Sr ×2 at 0.5000 0.5000 0.9706; neighbours 9 O at 2.42–2.73 Å
La ×2 at 0.0000 0.0000 0.4727; neighbours 9 O at 2.49–2.76 Å
Mg ×1 at 0.5000 0.5000 0.5000; neighbours 6 O at 1.93–2.15 Å
Ru ×2 at 0.0000 0.0000 0.4005; neighbours 6 O at 1.93–2.08 Å
Ru ×2 at 0.5000 0.5000 0.3003; neighbours 6 O at 1.93–2.05 Å
Ru ×2 at 0.0000 0.0000 0.2002; neighbours 6 O at 1.93–2.05 Å
Ru ×2 at 0.5000 0.5000 0.1001; neighbours 6 O at 1.93–2.05 Å
Ru ×1 at 0.0000 0.0000 0.0000; neighbours 6 O at 1.93–2.05 Å
O ×2 at 0.5000 0.5000 0.5340; neighbours 1 Mg at 2.15 Å, 1 Sr at 2.33 Å, 4 La at 2.76 Å
O ×2 at 0.0000 0.0000 0.4333; neighbours 1 Ru at 2.08 Å, 1 La at 2.49 Å, 4 Sr at 2.74 Å
O ×2 at 0.0000 0.5000 0.5000; neighbours 2 Mg at 1.93 Å, 4 La at 2.59 Å
O ×2 at 0.5000 0.5000 0.3327; neighbours 1 Ru at 2.05 Å, 5 Sr at 2.42–2.73 Å
O ×4 at 0.5000 0.0000 0.4002; neighbours 2 Ru at 1.93 Å, 4 Sr at 2.66 Å
O ×2 at 0.0000 0.0000 0.2326; neighbours 1 Ru at 2.05 Å, 5 Sr at 2.42–2.73 Å
O ×4 at 0.0000 0.5000 0.3003; neighbours 2 Ru at 1.93 Å, 4 Sr at 2.68 Å
O ×4 at 0.5000 0.0000 0.1001; neighbours 2 Ru at 1.93 Å, 4 Sr at 2.68 Å
O ×2 at 0.5000 0.5000 0.1325; neighbours 1 Ru at 2.05 Å, 5 Sr at 2.42–2.73 Å
O ×2 at 0.0000 0.0000 0.3680; neighbours 1 Ru at 2.05 Å, 5 Sr at 2.43–2.73 Å
O ×4 at 0.5000 0.0000 0.2002; neighbours 2 Ru at 1.93 Å, 4 Sr at 2.68 Å
O ×2 at 0.0000 0.0000 0.0324; neighbours 1 Ru at 2.05 Å, 5 Sr at 2.42–2.73 Å
O ×2 at 0.5000 0.5000 0.2678; neighbours 1 Ru at 2.05 Å, 5 Sr at 2.42–2.73 Å
O ×2 at 0.5000 0.5000 0.9324; neighbours 1 Ru at 2.05 Å, 5 Sr at 2.42–2.73 Å
O ×2 at 0.0000 0.0000 0.1677; neighbours 1 Ru at 2.05 Å, 5 Sr at 2.42–2.73 Å
O ×2 at 0.5000 0.0000 0.0000; neighbours 2 Ru at 1.93 Å, 4 Sr at 2.68 Å
Volume 939.6 Å³ per formula unit, formation energy -3961 kcal/mol

### Sr4MgLa2Ru2O12
Space group P4/nmm (No. 129), 42 atoms in the conventional cell, origin choice 2
Cell: a = 3.852 Å, c = 37.906 Å
Sr ×2 at 0.7500 0.7500 0.2012; neighbours 9 O at 2.33–2.74 Å
Sr ×2 at 0.2500 0.2500 0.7018; neighbours 9 O at 2.42–2.73 Å
Sr ×2 at 0.7500 0.7500 0.5346; neighbours 9 O at 2.43–2.73 Å
Sr ×2 at 0.7500 0.7500 0.6327; neighbours 9 O at 2.43–2.73 Å
La ×2 at 0.2500 0.2500 0.0376; neighbours 9 O at 2.34–2.77 Å
La ×2 at 0.2500 0.2500 0.1284; neighbours 9 O at 2.49–2.76 Å
Mg ×2 at 0.7500 0.7500 0.0832; neighbours 6 O at 1.93–2.23 Å
Ru ×2 at 0.2500 0.2500 0.5836; neighbours 6 O at 1.93–2.05 Å
Ru ×2 at 0.2500 0.2500 0.2491; neighbours 6 O at 1.93–2.08 Å
O ×4 at 0.7500 0.2500 0.0829; neighbours 2 Mg at 1.93 Å, 4 La at 2.58 Å
O ×2 at 0.7500 0.7500 0.1396; neighbours 1 Mg at 2.14 Å, 1 Sr at 2.33 Å, 4 La at 2.76 Å
O ×2 at 0.2500 0.2500 0.9757; neighbours 1 Mg at 2.23 Å, 5 La at 2.34–2.77 Å
O ×4 at 0.7500 0.2500 0.7505; neighbours 2 Ru at 1.93 Å, 4 Sr at 2.66 Å
O ×2 at 0.7500 0.7500 0.8058; neighbours 1 Ru at 2.08 Å, 1 La at 2.49 Å, 4 Sr at 2.74 Å
O ×4 at 0.2500 0.7500 0.5836; neighbours 2 Ru at 1.93 Å, 4 Sr at 2.68 Å
O ×2 at 0.2500 0.2500 0.6378; neighbours 1 Ru at 2.05 Å, 5 Sr at 2.42–2.73 Å
O ×2 at 0.7500 0.7500 0.4706; neighbours 1 Ru at 2.05 Å, 5 Sr at 2.43–2.73 Å
O ×2 at 0.2500 0.2500 0.3033; neighbours 1 Ru at 2.05 Å, 5 Sr at 2.43–2.73 Å
Volume 281.3 Å³ per formula unit, formation energy -1319 kcal/mol

### MgZnLa2SbO6
Space group R3 (No. 146), 33 atoms in the conventional cell
Cell: a = 5.911 Å, c = 19.350 Å
La ×3 at 0.6667 0.3333 0.5036; neighbours 6 O at 2.31–2.59 Å
La ×3 at 0.3333 0.6667 0.4394; neighbours 6 O at 2.27–2.84 Å
Mg ×3 at 0.0000 0.0000 0.4238; neighbours 3 O at 1.87 Å
Zn ×3 at 0.0000 0.0000 0.5925; neighbours 3 O at 2.07 Å
Sb ×3 at 0.3333 0.6667 0.6176; neighbours 3 O at 2.01 Å
O ×9 at 0.6339 0.7153 0.5585; neighbours 1 Sb at 2.01 Å, 1 Zn at 2.07 Å, 2 La at 2.59–2.84 Å
O ×9 at 0.3387 0.2867 0.4298; neighbours 1 Mg at 1.87 Å, 2 La at 2.27–2.31 Å
Volume 195.2 Å³ per formula unit, formation energy -609 kcal/mol